Crystal structures of MnGa2S4 (computed, from a machine-learned potential, ±7 meV/atom)

a) R3m, 139.9 Å³ per formula unit, energy above the lowest 163 meV/atom; a = 3.659 Å, c = 36.186 Å
   Mn: 4 S at 2.32–2.50 Å
   Ga: 4 to 6 S at 2.26–2.54 Å
   S: 0 to 3 Mn at 2.32–2.50 Å, 0 to 4 Ga at 2.26–2.54 Å

b) I-4, 150.7 Å³ per formula unit, energy above the lowest 0 meV/atom; a = 5.432 Å, c = 10.217 Å
   Mn: 4 S at 2.43 Å
   Ga: 4 S at 2.28 Å
   S: 2 Ga at 2.28 Å, 1 Mn at 2.43 Å

c) Pm, 151.2 Å³ per formula unit, energy above the lowest 59 meV/atom; a = 6.136 Å, b = 3.665 Å, c = 6.725 Å, β = 90.3 °
   Mn: 4 S at 2.40–2.44 Å
   Ga: 4 S at 2.19–2.38 Å
   S: 2 Ga at 2.19–2.38 Å, 0 to 2 Mn at 2.40–2.44 Å

d) C2/c, 144.2 Å³ per formula unit, energy above the lowest 4 meV/atom; a = 12.701 Å, b = 22.544 Å, c = 6.381 Å, β = 108.7 °
   Mn: 6 S at 2.52–2.69 Å
   Ga: 4 S at 2.19–2.35 Å
   S: 1 to 3 Ga at 2.19–2.35 Å, 0 to 3 Mn at 2.52–2.69 Å

* * *

Crystal structures of MnGaN2 (±3 kJ/mol)

A) P1, 43.8 Å³ per formula unit, energy above the lowest 0.0 kJ/mol
   Mn: 4 N at 1.94–2.08 Å, 2 Mn at 2.77 Å
   Mn: 6 N at 1.97–2.61 Å, 2 Mn at 2.77 Å
   Ga: 4 N at 1.90–1.99 Å
   Ga: 4 N at 1.91–2.00 Å
   N: 1 Ga at 1.90 Å, 3 Mn at 1.94–2.29 Å
   N: 2 Ga at 1.94–1.99 Å, 3 Mn at 2.05–2.61 Å
   N: 3 Ga at 1.95–2.00 Å, 2 Mn at 2.08–2.12 Å
   N: 2 Ga at 1.91 Å, 2 Mn at 1.95–1.97 Å

B) Pbca, 46.9 Å³ per formula unit, energy above the lowest 2.0 kJ/mol
   Mn: 4 N at 1.93–2.01 Å, 2 Mn at 2.63–2.71 Å
   Mn: 4 N at 1.97–2.03 Å, 1 Mn at 2.63 Å
   Ga: 4 N at 1.92–1.94 Å
   Ga: 4 N at 1.92–1.98 Å
   N: 2 Ga at 1.93 Å, 2 Mn at 1.94–2.01 Å
   N: 2 Ga at 1.92–1.95 Å, 2 Mn at 1.98–2.01 Å
   N: 2 Ga at 1.92–1.98 Å, 2 Mn at 1.93–1.97 Å
   N: 2 Ga at 1.93–1.95 Å, 2 Mn at 1.97–2.03 Å